Relaxed crystal structures (calculated, from a machine-learned potential, ±0.05 eV per atom)

### Rb2Ca5N4
Space group P4/ncc (No. 130), 44 atoms in the conventional cell, origin choice 2
Cell: a = 7.886 Å, c = 17.331 Å
Rb ×8 at 0.0752 0.9248 0.2500
Ca ×4 at 0.7500 0.7500 0.4139
Ca ×16 at 0.1350 0.5791 0.4358
N ×16 at 0.6322 0.0538 0.4192
Volume 269.4 Å³ per formula unit, formation energy -4.47 eV per formula unit
Same arrangement of atoms: K2Ca5N4

### CaReN2
Space group P-1 (No. 2), 64 atoms in the conventional cell
Cell: a = 5.468 Å, b = 8.243 Å, c = 18.907 Å, α = 91.97 °, β = 90.26 °, γ = 90.37 °
Ca ×2 at 0.7516 0.9859 0.5505
Ca ×2 at 0.2504 0.5243 0.4501
Ca ×2 at 0.2276 0.4902 0.9527
Ca ×2 at 0.7288 0.0106 0.0477
Ca ×2 at 0.7620 0.7506 0.7001
Ca ×2 at 0.2689 0.7491 0.2992
Ca ×2 at 0.2364 0.2229 0.7991
Ca ×2 at 0.7419 0.2796 0.2016
Re ×2 at 0.7403 0.9886 0.8247
Re ×2 at 0.2444 0.5109 0.1751
Re ×2 at 0.2449 0.4728 0.6781
Re ×2 at 0.7506 0.0254 0.3218
Re ×2 at 0.7258 0.7423 0.9237
Re ×2 at 0.2280 0.7573 0.0762
Re ×2 at 0.2447 0.2640 0.5730
Re ×2 at 0.7424 0.2350 0.4282
N ×2 at 0.5486 0.5156 0.7269
N ×2 at 0.0565 0.9848 0.2735
N ×2 at 0.4658 0.9612 0.7566
N ×2 at 0.9729 0.5383 0.2440
N ×2 at 0.5576 0.7209 0.5231
N ×2 at 0.0320 0.7807 0.4960
N ×2 at 0.5099 0.2588 0.9882
N ×2 at 0.0100 0.2416 0.0121
N ×2 at 0.4881 0.5918 0.8788
N ×2 at 0.9917 0.9063 0.1206
N ×2 at 0.3218 0.0141 0.5763
N ×2 at 0.8125 0.4889 0.4242
N ×2 at 0.8438 0.7603 0.8248
N ×2 at 0.3471 0.7400 0.1752
N ×2 at 0.3006 0.2257 0.6721
N ×2 at 0.8100 0.2734 0.3287
Volume 53.2 Å³ per formula unit, formation energy -1.31 eV per formula unit

### Ca3Re3N5
Space group P-1 (No. 2), 22 atoms in the conventional cell
Cell: a = 5.934 Å, b = 6.981 Å, c = 8.226 Å, α = 99.97 °, β = 104.30 °, γ = 96.24 °
Ca ×2 at 0.7998 0.4165 0.6097
Ca ×2 at 0.6701 0.8879 0.8828
Ca ×2 at 0.6607 0.5998 0.1952
Re ×2 at 0.9042 0.3213 0.9767
Re ×2 at 0.6863 0.8922 0.5022
Re ×2 at 0.1063 0.9242 0.6809
N ×2 at 0.0276 0.1334 0.8345
N ×2 at 0.8924 0.6919 0.4942
N ×2 at 0.7495 0.5417 0.8995
N ×2 at 0.4172 0.8713 0.5990
N ×2 at 0.2581 0.7870 0.8877
Volume 160.5 Å³ per formula unit, formation energy -3.17 eV per formula unit

### Ca4ReN4
Space group P-1 (No. 2), 18 atoms in the conventional cell
Cell: a = 5.869 Å, b = 5.895 Å, c = 8.744 Å, α = 86.42 °, β = 72.59 °, γ = 72.29 °
Ca ×2 at 0.8307 0.7396 0.8205
Ca ×2 at 0.2636 0.7360 0.0022
Ca ×2 at 0.0497 0.7434 0.4022
Ca ×2 at 0.5505 0.2475 0.3915
Re ×2 at 0.6306 0.7501 0.2399
N ×2 at 0.3250 0.9725 0.3621
N ×2 at 0.8435 0.9372 0.1879
N ×2 at 0.4076 0.5134 0.2081
N ×2 at 0.2063 0.4907 0.6369
Volume 137.4 Å³ per formula unit, formation energy -6.70 eV per formula unit

Relaxed crystal structure (±5 kJ/mol per atom)

### Ca3Re2N4
Space group P-1 (No. 2), 18 atoms in the conventional cell
Cell: a = 5.698 Å, b = 6.984 Å, c = 7.170 Å, α = 102.13 °, β = 99.65 °, γ = 97.87 °
Ca ×2 at 0.0180 0.2572 0.9737; neighbours 5 N at 2.35–2.98 Å
Ca ×2 at 0.4756 0.0365 0.7459; neighbours 5 N at 2.37–2.73 Å
Ca ×2 at 0.7460 0.4087 0.5728; neighbours 6 N at 2.38–2.94 Å
Re ×2 at 0.5511 0.3922 0.1272; neighbours 4 N at 1.99–2.05 Å, 1 Re at 2.64 Å
Re ×2 at 0.9280 0.8573 0.6344; neighbours 4 N at 1.88–2.25 Å
N ×2 at 0.6958 0.4245 0.8991; neighbours 2 Re at 1.99–2.04 Å, 4 Ca at 2.35–2.73 Å
N ×2 at 0.8074 0.0753 0.5537; neighbours 2 Re at 1.91–2.25 Å, 4 Ca at 2.37–2.98 Å
N ×2 at 0.8317 0.2752 0.2503; neighbours 2 Re at 1.92–2.05 Å, 4 Ca at 2.39–2.94 Å
N ×2 at 0.6644 0.7474 0.7292; neighbours 2 Re at 1.88–2.01 Å, 4 Ca at 2.41–2.82 Å
Volume 135.3 Å³ per formula unit, formation energy -445 kJ/mol